# BaNd2ES5 in I4/mcm (No. 140): E = Mn, Fe, Co and Zn (computed, ±3 kJ/mol per atom)

| compound | a (Å) | c (Å) | formation energy from the elements (kJ/mol) |
| --- | --- | --- | --- |
| BaNd2MnS5 | 7.797 | 13.696 | −1872 |
| BaNd2FeS5 | 7.763 | 13.536 | −1762 |
| BaNd2CoS5 | 7.753 | 13.485 | −1754 |
| BaNd2ZnS5 | 7.782 | 13.539 | −1854 |

---

# Relaxed crystal structure (±0.05 eV per atom)

Ba3Nd
Space group P6_3/mmc (No. 194), 8 atoms in the conventional cell
Cell: a = 8.425 Å, c = 6.778 Å
Ba ×6 at 0.1717 0.3434 0.2500; neighbours 8 Ba at 4.09–4.34 Å, 4 Nd at 4.13–4.21 Å
Nd ×2 at 0.3333 0.6667 0.7500; neighbours 12 Ba at 4.13–4.21 Å
Volume 208.3 Å³ per formula unit, formation energy 0.85 eV per formula unit
Same arrangement of atoms: Ba3Ca, Sm3Er, Ho3Lu, Ag3Si

---

# Crystal structures of Ba3Nd (±3 kJ/mol)

1) I4/mmm, 208.6 Å³ per formula unit, relative energy 4.0 kJ/mol
   Ba: 8 Ba at 4.19–4.21 Å, 4 Nd at 4.19 Å
   Ba: 8 Ba at 4.19 Å, 4 Nd at 4.21 Å
   Nd: 12 Ba at 4.19–4.21 Å
2) P6_3/mmc, 208.3 Å³ per formula unit, relative energy 0.0 kJ/mol
   Ba: 8 Ba at 4.09–4.34 Å, 4 Nd at 4.13–4.21 Å
   Nd: 12 Ba at 4.13–4.21 Å

---

# Ba2NdAO6 in Fm-3m (No. 225): A = Ta, W, Re and Ir (±0.03 eV per atom)

| compound | a (Å) | volume per formula unit (Å³) | A–O distance (Å) | formation energy (eV per formula unit) |
| --- | --- | --- | --- | --- |
| Ba2NdTaO6 | 8.561 | 156.8 | 1.99 | -34.40 |
| Ba2NdWO6 | 8.506 | 153.9 | 1.96 | -30.61 |
| Ba2NdReO6 | 8.486 | 152.8 | 1.96 | -28.58 |
| Ba2NdIrO6 | 8.447 | 150.7 | 1.96 | -25.81 |